# Crystal structures (calculated, ±1.2 kcal/mol per atom)

TbTmHg2
Space group Fm-3m (No. 225), 16 atoms in the conventional cell
Cell: a = 7.293 Å
Tb ×4 at 0.5000 0.5000 0.5000; neighbours 8 Hg at 3.16 Å, 6 Tm at 3.65 Å
Tm ×4 at 0.5000 0.5000 0.0000; neighbours 8 Hg at 3.16 Å, 6 Tb at 3.65 Å
Hg ×8 at 0.7500 0.2500 0.7500; neighbours 4 Tm at 3.16 Å, 4 Tb at 3.16 Å
Volume 97.0 Å³ per formula unit, formation energy -59 kcal/mol
Same arrangement of atoms: DyErCd2, Li2ScIn, CaCeIn2, LaSmTl2

---

MgGd4Ru
Space group F-43m (No. 216), 96 atoms in the conventional cell
Cell: a = 13.758 Å
Gd ×16 at 0.5945 0.5945 0.5945; neighbours 3 Ru at 2.86 Å, 9 Gd at 3.50–3.71 Å, 3 Mg at 3.55 Å
Gd ×24 at 0.4387 0.7500 0.7500; neighbours 2 Ru at 2.78 Å, 2 Mg at 3.55 Å, 10 Gd at 3.64–3.71 Å
Gd ×24 at 0.8108 0.0000 0.0000; neighbours 2 Mg at 3.34 Å, 2 Ru at 3.50 Å, 10 Gd at 3.50–3.68 Å
Mg ×16 at 0.8290 0.8290 0.8290; neighbours 3 Mg at 3.08 Å, 9 Gd at 3.34–3.55 Å
Ru ×16 at 0.3882 0.3882 0.3882; neighbours 9 Gd at 2.78–3.50 Å
Volume 162.8 Å³ per formula unit, formation energy -26 kcal/mol
Same arrangement of atoms: Ce4PdCd, Tm4PtCd, Zr4MoNi, MgY4Ir

---

MgZn2CuAs2O8
Space group P1 (No. 1), 14 atoms in the conventional cell
Cell: a = 5.318 Å, b = 5.377 Å, c = 8.376 Å, α = 102.13 °, β = 96.13 °, γ = 113.97 °
Mg ×1 at 0.0607 0.9408 0.9741; neighbours 5 O at 2.03–2.10 Å
Zn ×1 at 0.3036 0.4651 0.7337; neighbours 4 O at 1.91–2.15 Å
Zn ×1 at 0.6847 0.5584 0.2789; neighbours 4 O at 1.94 Å
Cu ×1 at 0.4790 0.0058 0.5021; neighbours 2 O at 1.85–1.89 Å
As ×1 at 0.9255 0.7992 0.6630; neighbours 4 O at 1.74–1.88 Å
As ×1 at 0.0798 0.1862 0.3063; neighbours 4 O at 1.65–1.71 Å
O ×1 at 0.2656 0.2111 0.4887; neighbours 1 As at 1.68 Å, 1 Cu at 1.89 Å, 1 Zn at 2.15 Å
O ×1 at 0.6686 0.7821 0.4892; neighbours 1 As at 1.85 Å, 1 Cu at 1.85 Å, 1 Zn at 1.95 Å
O ×1 at 0.2899 0.3058 0.1719; neighbours 1 As at 1.71 Å, 1 Zn at 1.96 Å, 1 Mg at 2.08 Å
O ×1 at 0.7098 0.6337 0.7888; neighbours 1 As at 1.74 Å, 1 Zn at 1.93 Å, 1 Mg at 2.10 Å
O ×1 at 0.9055 0.8474 0.1782; neighbours 1 As at 1.71 Å, 1 Zn at 1.95 Å, 1 Mg at 2.04 Å
O ×1 at 0.2297 0.7886 0.7942; neighbours 1 As at 1.88 Å, 1 Zn at 1.91 Å, 1 Mg at 2.03 Å
O ×1 at 0.8656 0.3330 0.3415; neighbours 1 As at 1.65 Å, 1 Zn at 1.94 Å
O ×1 at 0.0320 0.1428 0.7894; neighbours 1 As at 1.75 Å, 1 Zn at 1.94 Å, 1 Mg at 2.09 Å
Volume 209.0 Å³ per formula unit, formation energy -492 kcal/mol

---

PmSm3
Space group Pm-3m (No. 221), 4 atoms in the conventional cell
Cell: a = 5.044 Å
Pm ×1 at 0.0000 0.0000 0.0000; neighbours 12 Sm at 3.57 Å
Sm ×3 at 0.0000 0.5000 0.5000; neighbours 8 Sm at 3.57 Å, 4 Pm at 3.57 Å
Volume 128.3 Å³ per formula unit, formation energy 1 kcal/mol
Same arrangement of atoms: NaBa3, AgAl3, BeAu3, Rb3Cd